## Crystal structures (computed, ±5 kJ/mol per atom)

### HfAs2
Space group Pnma (No. 62), 12 atoms in the conventional cell
Cell: a = 6.767 Å, b = 3.671 Å, c = 8.909 Å
Hf ×4; neighbours 9 As at 2.74–2.92 Å, 4 Hf at 3.67–3.73 Å
As ×4; neighbours 5 Hf at 2.78–2.92 Å
As ×4; neighbours 2 As at 2.55 Å, 4 Hf at 2.74–2.86 Å
Volume 55.3 Å³ per formula unit, formation energy -263 kJ/mol

---

### Hf15Mo11As2
Space group P-6m2 (No. 187), 28 atoms in the conventional cell
Cell: a = 8.485 Å, c = 8.616 Å
Hf ×6; neighbours 1 As at 2.69 Å, 6 Mo at 2.77–3.20 Å, 7 Hf at 3.03–3.77 Å
Hf ×6; neighbours 1 As at 2.63 Å, 6 Mo at 2.89–3.07 Å, 7 Hf at 3.03–3.47 Å
Hf ×3; neighbours 2 Mo at 2.86 Å, 1 As at 2.98 Å, 10 Hf at 3.23–3.32 Å
Mo ×2; neighbours 6 Mo at 2.69–2.71 Å, 6 Hf at 2.95–3.00 Å
Mo ×3; neighbours 4 Mo at 2.71–2.78 Å, 8 Hf at 2.86–3.20 Å
Mo ×3; neighbours 6 Mo at 2.69–2.86 Å, 6 Hf at 2.77–3.07 Å
Mo ×3; neighbours 1 As at 2.80 Å, 4 Mo at 2.86–3.63 Å, 8 Hf at 3.04–3.15 Å
As ×1; neighbours 9 Hf at 2.69–2.98 Å
As ×1; neighbours 6 Hf at 2.63 Å, 3 Mo at 2.80 Å
Volume 537.2 Å³ per formula unit, formation energy -379 kJ/mol

---

### Hf9Mo4As
Space group P6_3/mmc (No. 194), 28 atoms in the conventional cell
Cell: a = 8.655 Å, c = 8.616 Å
Hf ×12; neighbours 1 As at 2.71 Å, 4 Mo at 2.85–3.11 Å, 9 Hf at 3.04–3.56 Å
Hf ×6; neighbours 2 Mo at 2.91 Å, 1 As at 3.10 Å, 10 Hf at 3.22–3.28 Å
Mo ×2; neighbours 6 Mo at 2.71 Å, 6 Hf at 2.97 Å
Mo ×6; neighbours 4 Mo at 2.71–2.85 Å, 8 Hf at 2.85–3.11 Å
As ×2; neighbours 9 Hf at 2.71–3.10 Å
Volume 279.4 Å³ per formula unit, formation energy -393 kJ/mol

---

### Na5HfAs3
Space group P2_1/c (No. 14), 36 atoms in the conventional cell
Cell: a = 8.398 Å, b = 7.482 Å, c = 16.045 Å, β = 121.03 °
Na ×4; neighbours 4 As at 2.95–3.29 Å, 8 Na at 3.21–3.95 Å, 2 Hf at 3.39–3.46 Å
Na ×4; neighbours 5 As at 3.15–3.37 Å, 8 Na at 3.32–4.07 Å, 2 Hf at 3.47–3.56 Å
Na ×4; neighbours 5 As at 3.00–3.50 Å, 8 Na at 3.27–4.07 Å, 2 Hf at 3.52–3.60 Å
Na ×4; neighbours 4 As at 2.91–2.95 Å, 7 Na at 3.27–3.53 Å, 1 Hf at 3.46 Å
Na ×4; neighbours 4 As at 2.94–3.07 Å, 8 Na at 3.21–3.60 Å
Hf ×4; neighbours 4 As at 2.56–2.64 Å, 7 Na at 3.39–3.60 Å, 1 Hf at 3.43 Å
As ×4; neighbours 2 Hf at 2.61–2.64 Å, 6 Na at 2.94–3.37 Å
As ×4; neighbours 1 Hf at 2.57 Å, 8 Na at 2.94–3.20 Å
As ×4; neighbours 1 Hf at 2.56 Å, 8 Na at 2.91–3.50 Å
Volume 216.0 Å³ per formula unit, formation energy -608 kJ/mol

---

### HfAs2O9
Space group P-1 (No. 2), 48 atoms in the conventional cell
Cell: a = 5.556 Å, b = 9.272 Å, c = 14.919 Å, α = 75.41 °, β = 86.20 °, γ = 89.81 °
Hf ×2; neighbours 6 O at 2.04–2.08 Å
Hf ×2; neighbours 6 O at 2.04–2.08 Å
As ×2; neighbours 4 O at 1.65–1.77 Å
As ×2; neighbours 4 O at 1.65–1.76 Å
As ×2; neighbours 4 O at 1.64–1.80 Å
As ×2; neighbours 4 O at 1.64–1.80 Å
O ×2; neighbours 1 As at 1.66 Å, 1 Hf at 2.08 Å
O ×2; neighbours 1 As at 1.65 Å, 1 Hf at 2.06 Å
O ×2; neighbours 1 O at 1.34 Å, 1 As at 1.80 Å
O ×2; neighbours 1 O at 1.34 Å, 1 As at 1.80 Å
O ×2; neighbours 1 As at 1.66 Å, 1 Hf at 2.07 Å
O ×2; neighbours 1 As at 1.65 Å, 1 Hf at 2.08 Å
O ×2; neighbours 1 As at 1.65 Å, 1 Hf at 2.05 Å
O ×2; neighbours 1 As at 1.65 Å, 1 Hf at 2.05 Å
O ×2; neighbours 1 O at 1.47 Å, 1 As at 1.77 Å
O ×2; neighbours 1 O at 1.47 Å, 1 As at 1.76 Å
O ×2; neighbours 1 O at 1.34 Å
O ×2; neighbours 1 O at 1.34 Å
O ×2; neighbours 1 As at 1.65 Å, 1 Hf at 2.04 Å
O ×2; neighbours 1 As at 1.65 Å, 1 Hf at 2.04 Å
O ×2; neighbours 1 As at 1.64 Å, 1 Hf at 2.04 Å
O ×2; neighbours 1 As at 1.64 Å, 1 Hf at 2.04 Å
O ×2; neighbours 1 As at 1.65 Å, 1 Hf at 2.07 Å
O ×2; neighbours 1 As at 1.65 Å, 1 Hf at 2.07 Å
Volume 185.5 Å³ per formula unit, formation energy -1892 kJ/mol

---

### Hf9Re4As
Space group P6_3/mmc (No. 194), 28 atoms in the conventional cell
Cell: a = 8.566 Å, c = 8.592 Å
Hf ×12; neighbours 1 As at 2.71 Å, 4 Re at 2.85–3.04 Å, 9 Hf at 2.99–3.59 Å
Hf ×6; neighbours 2 Re at 2.89 Å, 1 As at 3.09 Å, 10 Hf at 3.21–3.24 Å
Re ×6; neighbours 4 Re at 2.69–2.81 Å, 8 Hf at 2.85–3.04 Å
Re ×2; neighbours 6 Re at 2.69 Å, 6 Hf at 2.90 Å
As ×2; neighbours 9 Hf at 2.71–3.09 Å
Volume 273.0 Å³ per formula unit, formation energy -604 kJ/mol